Crystal structure (calculated, from a machine-learned potential, ±0.7 kcal/mol per atom)

### TlPbI3
Space group Cmcm (No. 63), 20 atoms in the conventional cell
Cell: a = 4.565 Å, b = 14.894 Å, c = 11.671 Å
Tl ×4 at 0.0000 0.2478 0.7500; neighbours 8 I at 3.42–3.93 Å
Pb ×4 at 0.5000 0.5000 0.0000; neighbours 6 I at 3.16–3.21 Å
I ×4 at 0.0000 0.0814 0.2500; neighbours 2 Pb at 3.16 Å, 2 Tl at 3.42 Å
I ×8 at 0.5000 0.1444 0.5577; neighbours 2 Pb at 3.21 Å, 3 Tl at 3.55–3.93 Å
Volume 198.4 Å³ per formula unit, formation energy -72 kcal/mol

---

Crystal structures

### Tl6PbI10
Space group P-31c (No. 163), 34 atoms in the conventional cell
Cell: a = 10.395 Å, c = 13.269 Å
Tl ×12 at 0.0219 0.6345 0.1256; neighbours 9 I at 3.37–3.82 Å
Pb ×2 at 0.0000 0.0000 0.2500; neighbours 6 I at 3.19 Å
I ×12 at 0.0034 0.7400 0.8752; neighbours 1 Pb at 3.19 Å, 5 Tl at 3.37–3.77 Å
I ×4 at 0.3333 0.6667 0.9733; neighbours 1 I at 2.96 Å, 6 Tl at 3.69 Å
I ×2 at 0.3333 0.6667 0.2500; neighbours 6 Tl at 3.50 Å
I ×2 at 0.3333 0.6667 0.7500; neighbours 2 I at 2.96 Å, 6 Tl at 3.82 Å
Volume 620.8 Å³ per formula unit, formation energy -228 kcal/mol

### PdI2
Space group P2_1/c (No. 14), 12 atoms in the conventional cell
Cell: a = 6.630 Å, b = 8.594 Å, c = 6.868 Å, β = 103.73 °
Pd ×4 at 0.2614 0.6271 0.0019; neighbours 6 I at 2.60–3.46 Å
I ×4 at 0.4850 0.0828 0.7288; neighbours 3 Pd at 2.60–3.32 Å
I ×4 at 0.9630 0.3326 0.7360; neighbours 3 Pd at 2.62–3.46 Å
Volume 95.0 Å³ per formula unit, formation energy -18 kcal/mol

### Pd3I
Space group Imm2 (No. 44), 8 atoms in the conventional cell
Cell: a = 4.222 Å, b = 7.294 Å, c = 4.449 Å
Pd ×4 at 0.0000 0.7397 0.5189; neighbours 4 I at 2.67–3.20 Å
Pd ×2 at 0.0000 0.5000 0.0198; neighbours 4 I at 2.82–3.33 Å
I ×2 at 0.0000 0.0000 0.9409; neighbours 12 Pd at 2.67–3.33 Å
Volume 68.5 Å³ per formula unit, formation energy 14 kcal/mol

### PdI2
Space group Pnnm (No. 58), 6 atoms in the conventional cell
Cell: a = 6.499 Å, b = 8.012 Å, c = 3.804 Å
Pd ×2 at 0.0000 0.0000 0.5000; neighbours 6 I at 2.60–3.45 Å
I ×4 at 0.2838 0.3639 0.5000; neighbours 3 Pd at 2.60–3.45 Å
Volume 99.0 Å³ per formula unit, formation energy -17 kcal/mol

### PdTeI
Space group P4_2/mmc (No. 131), 12 atoms in the conventional cell
Cell: a = 7.798 Å, c = 5.624 Å
Te ×4 at 0.7177 0.5000 0.0000; neighbours 4 Pd at 2.60–2.82 Å
Pd ×4 at 0.5000 0.7522 0.0000; neighbours 4 Te at 2.60–2.82 Å, 2 I at 2.71 Å
I ×4 at 0.7434 0.0000 0.0000; neighbours 2 Pd at 2.71 Å
Volume 85.5 Å³ per formula unit, formation energy -23 kcal/mol

### PmI3
Space group P6_3/mmc (No. 194), 8 atoms in the conventional cell
Cell: a = 10.484 Å, c = 4.075 Å
Pm ×2 at 0.3333 0.6667 0.7500; neighbours 6 I at 3.10 Å
I ×6 at 0.2049 0.4099 0.2500; neighbours 2 Pm at 3.10 Å
Volume 193.9 Å³ per formula unit, formation energy -144 kcal/mol